Relaxed crystal structures (calculated, ±0.05 eV per atom)

Mg6CeMn
Space group Amm2 (No. 38), 16 atoms in the conventional cell
Cell: a = 5.046 Å, b = 6.405 Å, c = 11.911 Å
Ce ×2 at 0.0000 0.5000 0.6876; neighbours 2 Mn at 3.16 Å, 10 Mg at 3.23–3.50 Å, 2 Ce at 5.05 Å
Mg ×4 at 0.5000 0.7488 0.5709; neighbours 8 Mg at 3.06–3.44 Å, 1 Mn at 3.11 Å, 2 Ce at 3.29 Å
Mg ×2 at 0.5000 0.5000 0.3150; neighbours 10 Mg at 3.17–3.44 Å, 2 Mn at 3.23 Å
Mg ×4 at 0.0000 0.7506 0.4263; neighbours 7 Mg at 3.06–3.27 Å, 2 Mn at 3.13 Å, 2 Ce at 3.26–3.50 Å
Mg ×2 at 0.0000 0.0000 0.6535; neighbours 8 Mg at 3.14–3.17 Å, 2 Ce at 3.23 Å
Mn ×2 at 0.5000 0.0000 0.3474; neighbours 8 Mg at 3.11–3.23 Å, 2 Ce at 3.16 Å
Volume 192.5 Å³ per formula unit, formation energy 0.60 eV per formula unit

MgCeN6O26
Space group P2_1/c (No. 14), 68 atoms in the conventional cell
Cell: a = 7.967 Å, b = 7.948 Å, c = 15.388 Å, β = 107.61 °
Ce ×2 at 0.0000 0.5000 0.0000; neighbours 12 O at 2.41–2.56 Å
Mg ×2 at 0.5000 0.5000 0.5000; neighbours 6 O at 1.99–2.30 Å
N ×4 at 0.8284 0.8093 0.0319; neighbours 3 O at 1.24 Å
N ×4 at 0.0729 0.3938 0.1859; neighbours 3 O at 1.20–1.28 Å
N ×4 at 0.6723 0.2982 0.9491; neighbours 3 O at 1.24 Å
O ×4 at 0.7406 0.6768 0.0102; neighbours 1 N at 1.25 Å, 1 Ce at 2.54 Å
O ×4 at 0.9904 0.8019 0.0476; neighbours 1 N at 1.24 Å, 1 Ce at 2.52 Å
O ×4 at 0.7564 0.9467 0.0364; neighbours 1 N at 1.24 Å, 1 Mg at 1.99 Å
O ×4 at 0.9849 0.5265 0.1545; neighbours 1 N at 1.28 Å, 1 Ce at 2.43 Å
O ×4 at 0.1233 0.3121 0.1266; neighbours 1 N at 1.28 Å, 1 Ce at 2.41 Å
O ×4 at 0.1064 0.3500 0.2638; neighbours 1 N at 1.20 Å
O ×4 at 0.7615 0.3149 0.0310; neighbours 1 N at 1.25 Å, 1 Ce at 2.56 Å
O ×4 at 0.7119 0.3869 0.8916; neighbours 1 N at 1.24 Å, 1 Ce at 2.56 Å
O ×4 at 0.5486 0.1958 0.9255; neighbours 1 N at 1.24 Å, 1 Mg at 2.04 Å
O ×4 at 0.3153 0.6579 0.3050; neighbours 1 O at 1.20 Å
O ×4 at 0.4517 0.6464 0.3659; neighbours 1 O at 1.20 Å, 1 Mg at 2.30 Å
O ×4 at 0.7526 0.4755 0.2970; neighbours 1 O at 1.21 Å
O ×4 at 0.3555 0.0276 0.2707; neighbours 1 O at 1.21 Å
Volume 464.3 Å³ per formula unit, formation energy -21.80 eV per formula unit